# MgRhSbO4 polymorphs (computed, machine-learned potential, ±5 kJ/mol)

a) Cm, 87.1 Å³ per formula unit, energy above the lowest 2.2 kJ/mol
   Mg: 4 O at 1.89–1.98 Å
   Sb: 4 O at 2.05–2.18 Å
   Rh: 6 O at 2.03–2.12 Å
   O: 1 Mg at 1.98 Å, 2 Rh at 2.09 Å, 1 Sb at 2.18 Å
   O: 2 Sb at 2.05 Å, 1 Rh at 2.12 Å
   O: 2 Mg at 1.92 Å, 1 Rh at 2.05 Å, 1 Sb at 2.16 Å
   O: 1 Mg at 1.89 Å, 2 Rh at 2.03 Å
b) Cm, 86.3 Å³ per formula unit, energy above the lowest 0.0 kJ/mol
   Mg: 5 O at 1.98–2.17 Å
   Sb: 4 O at 2.03–2.43 Å
   Rh: 6 O at 2.00–2.12 Å
   O: 2 Rh at 2.12 Å, 2 Mg at 2.17 Å, 1 Sb at 2.43 Å
   O: 1 Rh at 2.00 Å, 2 Sb at 2.05 Å
   O: 2 Mg at 2.03 Å, 1 Sb at 2.03 Å, 1 Rh at 2.06 Å
   O: 1 Mg at 1.98 Å, 2 Rh at 2.02 Å
c) P1, 88.3 Å³ per formula unit, energy above the lowest 112.4 kJ/mol
   Mg: 6 O at 1.94–2.30 Å
   Sb: 3 O at 2.02–2.13 Å
   Rh: 6 O at 2.02–2.15 Å
   O: 1 Mg at 1.94 Å, 2 Rh at 2.02 Å
   O: 2 Mg at 1.99–2.06 Å, 1 Rh at 2.06 Å, 1 Sb at 2.13 Å
   O: 1 Sb at 2.04 Å, 1 Rh at 2.09 Å, 2 Mg at 2.23–2.30 Å
   O: 1 Sb at 2.02 Å, 1 Mg at 2.07 Å, 2 Rh at 2.12–2.15 Å


# MgRhZn2 polymorphs (±0.6 kcal/mol)

a) Fm-3m, 57.8 Å³ per formula unit, relative energy 4.7 kcal/mol; a = 6.138 Å
   Mg (0.000, 0.000, 0.500): 8 Zn at 2.66 Å, 6 Rh at 3.07 Å
   Zn (0.750, 0.250, 0.750): 4 Mg at 2.66 Å, 4 Rh at 2.66 Å
   Rh (0.500, 0.500, 0.000): 8 Zn at 2.66 Å, 6 Mg at 3.07 Å
b) I4/mmm, 57.3 Å³ per formula unit, relative energy 0.0 kcal/mol; a = 3.752 Å, c = 8.143 Å
   Mg (0.500, 0.500, 0.000): 4 Rh at 2.65 Å, 8 Zn at 2.77 Å
   Zn (0.000, 0.500, 0.750): 4 Zn at 2.65 Å, 4 Rh at 2.77 Å, 4 Mg at 2.77 Å
   Rh (0.500, 0.500, 0.500): 4 Mg at 2.65 Å, 8 Zn at 2.77 Å


# MgRu2O8 polymorphs (±7 kJ/mol)

a) P-1, 171.2 Å³ per formula unit, energy above the lowest 0.0 kJ/mol
   Mg: 6 O at 2.03–2.08 Å
   Ru: 4 O at 1.69–1.75 Å
   O: 1 Ru at 1.69–1.75 Å, 0 to 1 Mg at 2.03–2.08 Å

b) P1, 184.8 Å³ per formula unit, energy above the lowest 59.5 kJ/mol
   Mg: 5 O at 1.92–2.19 Å
   Ru: 4 O at 1.68–1.78 Å
   O: 1 Ru at 1.68–1.78 Å, 0 to 1 Mg at 1.92–2.19 Å


# MgS polymorphs (±1.3 kJ/mol)

1) Fm-3m, 34.6 Å³ per formula unit, energy above the lowest 0.0 kJ/mol; a = 5.170 Å
   Mg (0.500, 0.000, 0.000): 6 S at 2.59 Å
   S (0.000, 0.000, 0.000): 6 Mg at 2.59 Å

2) P6_3mc, 44.7 Å³ per formula unit, energy above the lowest 7.1 kJ/mol; a = 4.011 Å, c = 6.411 Å
   Mg (0.667, 0.333, 0.497): 4 S at 2.44 Å
   S (0.333, 0.667, 0.378): 4 Mg at 2.44 Å

3) F-43m, 44.7 Å³ per formula unit, energy above the lowest 9.0 kJ/mol; a = 5.634 Å
   Mg (0.500, 0.000, 0.500): 4 S at 2.44 Å
   S (0.750, 0.250, 0.250): 4 Mg at 2.44 Å